## Crystal structures (calculated, ±5 kJ/mol per atom)

Li4ZnP2S8
Space group P1 (No. 1), 45 atoms in the conventional cell
Cell: a = 6.289 Å, b = 7.815 Å, c = 18.146 Å, α = 90.04 °, β = 90.22 °, γ = 90.23 °
Li ×1 at 0.6929 0.2394 0.6690; neighbours 4 S at 2.40–2.42 Å
Li ×1 at 0.6895 0.2365 0.3337; neighbours 4 S at 2.34–2.43 Å
Li ×1 at 0.2972 0.2771 0.8299; neighbours 4 S at 2.36–2.43 Å
Li ×1 at 0.3082 0.2612 0.1654; neighbours 4 S at 2.35–2.40 Å
Li ×1 at 0.6875 0.7570 0.3330; neighbours 4 S at 2.35–2.42 Å
Li ×1 at 0.6906 0.7535 0.0005; neighbours 4 S at 2.39–2.44 Å
Li ×1 at 0.2998 0.7416 0.8317; neighbours 4 S at 2.35–2.43 Å
Li ×1 at 0.3078 0.7361 0.5043; neighbours 4 S at 2.36–2.44 Å
Li ×1 at 0.3059 0.7462 0.1654; neighbours 4 S at 2.36–2.40 Å
Li ×1 at 0.8490 0.9996 0.8412; neighbours 4 S at 2.39–2.58 Å
Li ×1 at 0.8500 0.9985 0.1699; neighbours 4 S at 2.41–2.55 Å
Li ×1 at 0.1451 0.5066 0.3420; neighbours 4 S at 2.40–2.58 Å
Zn ×1 at 0.6906 0.2642 0.9989; neighbours 4 S at 2.32–2.37 Å
Zn ×1 at 0.3025 0.2421 0.5035; neighbours 4 S at 2.32–2.38 Å
Zn ×1 at 0.6938 0.7399 0.6668; neighbours 4 S at 2.33–2.39 Å
P ×1 at 0.1924 0.9947 0.6649; neighbours 4 S at 2.00–2.09 Å
P ×1 at 0.1709 0.9965 0.3367; neighbours 4 S at 2.00–2.09 Å
P ×1 at 0.1986 0.0130 0.9969; neighbours 4 S at 2.00–2.09 Å
P ×1 at 0.8268 0.5107 0.8354; neighbours 4 S at 2.00–2.09 Å
P ×1 at 0.8098 0.4872 0.5019; neighbours 4 S at 2.04 Å
P ×1 at 0.8227 0.4974 0.1665; neighbours 4 S at 2.04–2.06 Å
S ×1 at 0.3218 0.2139 0.7000; neighbours 1 P at 2.00 Å, 2 Li at 2.41 Å
S ×1 at 0.3233 0.2184 0.3733; neighbours 1 P at 2.09 Å, 1 Zn at 2.37 Å, 2 Li at 2.42–2.58 Å
S ×1 at 0.3296 0.2379 0.0337; neighbours 1 P at 2.05 Å, 1 Zn at 2.37 Å, 1 Li at 2.40 Å
S ×1 at 0.6680 0.2889 0.8687; neighbours 1 P at 2.09 Å, 1 Zn at 2.37 Å, 2 Li at 2.43–2.58 Å
S ×1 at 0.6670 0.2675 0.5376; neighbours 1 P at 2.04 Å, 1 Zn at 2.38 Å, 1 Li at 2.40 Å
S ×1 at 0.6723 0.2809 0.2015; neighbours 1 P at 2.04 Å, 3 Li at 2.38–2.54 Å
S ×1 at 0.3280 0.7699 0.6987; neighbours 1 P at 2.05 Å, 1 Zn at 2.39 Å, 1 Li at 2.43 Å
S ×1 at 0.3283 0.7849 0.3733; neighbours 1 P at 2.04 Å, 3 Li at 2.39–2.52 Å
S ×1 at 0.3242 0.7968 0.0358; neighbours 1 P at 2.00 Å, 2 Li at 2.39–2.42 Å
S ×1 at 0.6640 0.7217 0.8685; neighbours 1 P at 2.04 Å, 3 Li at 2.39–2.51 Å
S ×1 at 0.6827 0.7127 0.5378; neighbours 1 P at 2.05 Å, 1 Zn at 2.35 Å, 1 Li at 2.44 Å
S ×1 at 0.6720 0.7139 0.2009; neighbours 1 P at 2.04 Å, 3 Li at 2.40–2.55 Å
S ×1 at 0.2086 0.0118 0.8846; neighbours 1 P at 2.04 Å, 3 Li at 2.36–2.39 Å
S ×1 at 0.1648 0.9907 0.5525; neighbours 1 P at 2.05 Å, 1 Zn at 2.32 Å, 1 Li at 2.36 Å
S ×1 at 0.1995 0.0036 0.2242; neighbours 1 P at 2.05 Å, 3 Li at 2.38–2.41 Å
S ×1 at 0.8349 0.4963 0.7222; neighbours 1 P at 2.06 Å, 1 Zn at 2.33 Å, 1 Li at 2.40 Å
S ×1 at 0.7898 0.4962 0.3899; neighbours 1 P at 2.04 Å, 3 Li at 2.35–2.40 Å
S ×1 at 0.8465 0.5029 0.0535; neighbours 1 P at 2.06 Å, 1 Zn at 2.32 Å, 1 Li at 2.39 Å
S ×1 at 0.8826 0.9856 0.7064; neighbours 1 P at 2.09 Å, 1 Zn at 2.36 Å, 2 Li at 2.42–2.46 Å
S ×1 at 0.8753 0.9967 0.3766; neighbours 1 P at 2.00 Å, 2 Li at 2.34 Å
S ×1 at 0.8825 0.0155 0.0326; neighbours 1 P at 2.09 Å, 1 Zn at 2.37 Å, 2 Li at 2.44–2.50 Å
S ×1 at 0.1137 0.5090 0.8828; neighbours 1 P at 2.00 Å, 2 Li at 2.35 Å
S ×1 at 0.1146 0.4840 0.5425; neighbours 1 P at 2.05 Å, 1 Zn at 2.34 Å, 1 Li at 2.41 Å
S ×1 at 0.1232 0.5015 0.2086; neighbours 1 P at 2.04 Å, 3 Li at 2.35–2.42 Å
Volume 297.2 Å³ per formula unit, formation energy -1388 kJ/mol

---

Sr2Mg3H10
Space group C2/m (No. 12), 60 atoms in the conventional cell
Cell: a = 17.402 Å, b = 5.640 Å, c = 7.356 Å, β = 111.32 °
Sr ×4 at 0.7801 0.5000 0.6851; neighbours 12 H at 2.44–2.92 Å
Sr ×4 at 0.8841 0.5000 0.2790; neighbours 12 H at 2.53–2.86 Å
Mg ×4 at 0.5751 0.5000 0.4479; neighbours 6 H at 1.87–2.04 Å
Mg ×4 at 0.6748 0.5000 0.0205; neighbours 6 H at 1.88–1.97 Å
Mg ×4 at 0.0000 0.7424 0.0000; neighbours 6 H at 1.90 Å
H ×8 at 0.6137 0.2278 0.0290; neighbours 2 Mg at 1.88–1.91 Å, 2 Sr at 2.58–2.62 Å
H ×8 at 0.6533 0.2552 0.4820; neighbours 1 Mg at 1.89 Å, 3 Sr at 2.44–2.57 Å
H ×4 at 0.5204 0.5000 0.1776; neighbours 3 Mg at 1.87–1.90 Å
H ×4 at 0.6350 0.5000 0.7429; neighbours 2 Mg at 1.90–2.04 Å, 3 Sr at 2.71–2.84 Å
H ×4 at 0.7379 0.5000 0.2895; neighbours 1 Mg at 1.88 Å, 4 Sr at 2.57–2.85 Å
H ×4 at 0.5152 0.0000 0.1897; neighbours 2 Mg at 1.90 Å, 1 Sr at 2.59 Å
H ×4 at 0.5000 0.2681 0.5000; neighbours 2 Mg at 1.98 Å, 2 Sr at 2.57 Å
H ×4 at 0.7500 0.2500 0.0000; neighbours 2 Mg at 1.97 Å, 4 Sr at 2.86–2.92 Å
Volume 168.1 Å³ per formula unit, formation energy -623 kJ/mol

---

MnNb4Se8
Space group P6_3/mmc (No. 194), 26 atoms in the conventional cell
Cell: a = 6.918 Å, c = 13.040 Å
Mn ×2 at 0.0000 0.0000 0.0000; neighbours 6 Se at 2.61 Å
Nb ×2 at 0.0000 0.0000 0.7500; neighbours 6 Se at 2.61 Å
Nb ×6 at 0.0191 0.5095 0.7500; neighbours 6 Se at 2.57–2.61 Å
Se ×4 at 0.6667 0.3333 0.3840; neighbours 3 Nb at 2.57 Å
Se ×12 at 0.8297 0.6594 0.8753; neighbours 1 Mn at 2.61 Å, 3 Nb at 2.61 Å
Volume 270.3 Å³ per formula unit, formation energy -1309 kJ/mol
Same arrangement of atoms: CrNb4S8, CoNb4Se8, Nb4VSe8, MnNb4S8

---

K3Tl
Space group Fm-3m (No. 225), 16 atoms in the conventional cell
Cell: a = 8.992 Å
K ×8 at 0.7500 0.2500 0.7500; neighbours 4 Tl at 3.89 Å, 10 K at 3.89–4.50 Å
K ×4 at 0.5000 0.0000 0.0000; neighbours 8 K at 3.89 Å
Tl ×4 at 0.0000 0.5000 0.5000; neighbours 8 K at 3.89 Å
Volume 181.8 Å³ per formula unit, formation energy 9 kJ/mol
Same arrangement of atoms: Rb3Tm, Au3Si, Rb3Tc, K3Cd

---

NbVW2
Space group P4/mmm (No. 123), 4 atoms in the conventional cell
Cell: a = 4.451 Å, c = 3.160 Å
Nb ×1 at 0.0000 0.0000 0.5000; neighbours 8 W at 2.73 Å, 4 V at 3.15 Å, 2 Nb at 3.16 Å
V ×1 at 0.5000 0.5000 0.5000; neighbours 8 W at 2.73 Å, 4 Nb at 3.15 Å, 2 V at 3.16 Å
W ×2 at 0.5000 0.0000 0.0000; neighbours 4 V at 2.73 Å, 4 Nb at 2.73 Å, 6 W at 3.15 Å
Volume 62.6 Å³ per formula unit, formation energy 3 kJ/mol
Same arrangement of atoms: Hf2MnTc, Hf2MnRe, Ta2CrTc, ScMnAu2

---

DyTl3Te6
Space group P1 (No. 1), 10 atoms in the conventional cell
Cell: a = 6.155 Å, b = 6.459 Å, c = 8.460 Å, α = 80.89 °, β = 85.23 °, γ = 82.70 °
Dy ×1 at 0.7750 0.0855 0.1423; neighbours 6 Te at 2.92–3.39 Å, 3 Tl at 3.16–4.20 Å
Tl ×1 at 0.7162 0.0757 0.5178; neighbours 3 Te at 2.94–3.49 Å, 1 Dy at 3.16 Å, 1 Tl at 3.33 Å
Tl ×1 at 0.1435 0.3918 0.7553; neighbours 6 Te at 3.11–3.48 Å, 1 Tl at 3.52 Å, 1 Dy at 4.20 Å
Tl ×1 at 0.6631 0.7205 0.8460; neighbours 6 Te at 3.12–3.50 Å, 2 Tl at 3.33–3.52 Å, 1 Dy at 3.86 Å
Te ×1 at 0.2490 0.1609 0.2056; neighbours 1 Te at 2.85 Å, 2 Dy at 3.12–3.22 Å
Te ×1 at 0.1960 0.9235 0.6379; neighbours 1 Te at 2.82 Å, 5 Tl at 3.19–3.50 Å
Te ×1 at 0.2698 0.5200 0.3577; neighbours 2 Te at 2.80–2.85 Å, 1 Tl at 3.38 Å
Te ×1 at 0.7027 0.5689 0.2430; neighbours 1 Te at 2.80 Å, 2 Dy at 3.33–3.39 Å, 1 Tl at 3.37 Å
Te ×1 at 0.1515 0.8044 0.9739; neighbours 1 Te at 2.82 Å, 1 Dy at 3.15 Å, 3 Tl at 3.25–3.48 Å
Te ×1 at 0.6332 0.2488 0.8206; neighbours 1 Dy at 2.92 Å, 5 Tl at 2.94–3.37 Å
Volume 328.8 Å³ per formula unit, formation energy -393 kJ/mol

Cr3FeO6
Space group P1 (No. 1), 80 atoms in the conventional cell
Cell: a = 8.775 Å, b = 9.762 Å, c = 10.271 Å, α = 81.15 °, β = 79.80 °, γ = 82.07 °
Cr: neighbours 4 to 6 O at 1.65–2.42 Å, 0 to 1 Cr at 2.44–2.60 Å, 0 to 1 Fe at 2.51 Å
Fe: neighbours 4 to 6 O at 1.84–2.47 Å, 0 to 1 Cr at 2.51 Å
O: neighbours 0 to 3 Fe at 1.84–2.47 Å, 1 to 4 Cr at 1.65–2.42 Å
Volume 106.3 Å³ per formula unit, formation energy -1839 kJ/mol

KLiMg14
Space group Amm2 (No. 38), 32 atoms in the conventional cell
Cell: a = 10.591 Å, b = 6.387 Å, c = 11.456 Å
K ×2 at 0.5000 0.5000 0.6732; neighbours 2 Li at 3.19 Å, 10 Mg at 3.27–3.40 Å
Li ×2 at 0.5000 0.0000 0.6660; neighbours 10 Mg at 3.17–3.36 Å, 2 K at 3.19 Å
Mg ×2 at 0.0000 0.5000 0.6674; neighbours 12 Mg at 3.16–3.28 Å
Mg ×2 at 0.0000 0.0000 0.6696; neighbours 12 Mg at 3.14–3.33 Å
Mg ×4 at 0.5000 0.7533 0.4231; neighbours 8 Mg at 3.15–3.35 Å, 2 Li at 3.20–3.36 Å, 2 K at 3.27–3.29 Å
Mg ×4 at 0.0000 0.7466 0.4159; neighbours 12 Mg at 3.13–3.33 Å
Mg ×8 at 0.2376 0.7543 0.5789; neighbours 10 Mg at 3.13–3.36 Å, 1 Li at 3.34 Å, 1 K at 3.40 Å
Mg ×4 at 0.2375 0.0000 0.3357; neighbours 11 Mg at 3.13–3.36 Å, 1 K at 3.35 Å
Mg ×4 at 0.2585 0.5000 0.3295; neighbours 1 Li at 3.17 Å, 11 Mg at 3.20–3.31 Å
Volume 387.5 Å³ per formula unit, formation energy 134 kJ/mol

LiFeTiO4
Space group Imma (No. 74), 28 atoms in the conventional cell
Cell: a = 5.894 Å, b = 5.900 Å, c = 8.359 Å
Li ×4 at 0.0000 0.2500 0.6192; neighbours 4 O at 1.96–2.00 Å
Ti ×4 at 0.2500 0.7500 0.7500; neighbours 6 O at 1.95–1.97 Å
Fe ×4 at 0.0000 0.5000 0.0000; neighbours 6 O at 2.01–2.04 Å
O ×8 at 0.0000 0.5283 0.7562; neighbours 2 Ti at 1.97 Å, 1 Li at 2.00 Å, 1 Fe at 2.04 Å
O ×8 at 0.2292 0.7500 0.9823; neighbours 1 Ti at 1.95 Å, 1 Li at 1.96 Å, 2 Fe at 2.01 Å
Volume 72.7 Å³ per formula unit, formation energy -1703 kJ/mol

Sr2PrTaO6
Space group Fm-3m (No. 225), 40 atoms in the conventional cell
Cell: a = 8.494 Å
Sr ×8 at 0.2500 0.2500 0.2500; neighbours 12 O at 3.01 Å
Pr ×4 at 0.5000 0.0000 0.0000; neighbours 6 O at 2.27 Å
Ta ×4 at 0.0000 0.5000 0.5000; neighbours 6 O at 1.97 Å
O ×24 at 0.2323 0.5000 0.5000; neighbours 1 Ta at 1.97 Å, 1 Pr at 2.27 Å, 4 Sr at 3.01 Å
Volume 153.2 Å³ per formula unit, formation energy -3193 kJ/mol